# Relaxed crystal structures (calculated, ±5 kJ/mol per atom)

### Eu4Bi2O
Space group I4/mmm (No. 139), 14 atoms in the conventional cell
Cell: a = 4.928 Å, c = 17.153 Å
Eu ×4 at 0.5000 0.0000 0.0000; neighbours 2 O at 2.46 Å, 4 Bi at 3.43 Å
Eu ×4 at 0.0000 0.0000 0.8329; neighbours 1 O at 2.87 Å, 5 Bi at 3.33–3.52 Å
Bi ×4 at 0.0000 0.0000 0.6387; neighbours 9 Eu at 3.33–3.52 Å
O ×2 at 0.5000 0.5000 0.5000; neighbours 6 Eu at 2.46–2.87 Å
Volume 208.3 Å³ per formula unit, formation energy -1157 kJ/mol

---

### HoRhIn5
Space group P4/mmm (No. 123), 7 atoms in the conventional cell
Cell: a = 4.556 Å, c = 7.356 Å
Ho ×1 at 0.5000 0.5000 0.0000; neighbours 12 In at 3.17–3.22 Å, 2 Rh at 3.68 Å, 4 Ho at 4.56 Å
In ×1 at 0.0000 0.0000 0.0000; neighbours 8 In at 3.17 Å, 4 Ho at 3.22 Å
In ×4 at 0.0000 0.5000 0.7003; neighbours 2 Rh at 2.71 Å, 7 In at 2.95–3.22 Å, 2 Ho at 3.17 Å
Rh ×1 at 0.5000 0.5000 0.5000; neighbours 8 In at 2.71 Å, 2 Ho at 3.68 Å
Volume 152.7 Å³ per formula unit, formation energy -370 kJ/mol

---

### Ge5Te4Se
Space group Cm (No. 8), 20 atoms in the conventional cell
Cell: a = 29.641 Å, b = 4.104 Å, c = 4.267 Å, β = 95.06 °
Ge ×2 at 0.2025 0.0000 0.2314; neighbours 3 Te at 2.81 Å
Ge ×2 at 0.3031 0.5000 0.8247; neighbours 3 Te at 2.80 Å
Ge ×2 at 0.4067 0.0000 0.4143; neighbours 1 Se at 2.62 Å, 2 Te at 2.82 Å
Ge ×2 at 0.0010 0.0000 0.0570; neighbours 2 Se at 2.66 Å, 1 Te at 2.82 Å
Ge ×2 at 0.1013 0.5000 0.6388; neighbours 3 Te at 2.79–2.81 Å
Te ×2 at 0.0964 0.0000 0.0847; neighbours 3 Ge at 2.81 Å
Te ×2 at 0.1959 0.5000 0.6745; neighbours 3 Ge at 2.79–2.81 Å
Te ×2 at 0.2975 0.0000 0.2675; neighbours 3 Ge at 2.80 Å
Te ×2 at 0.3978 0.5000 0.8579; neighbours 3 Ge at 2.80–2.82 Å
Se ×2 at 0.4953 0.0000 0.4492; neighbours 3 Ge at 2.62–2.66 Å
Volume 258.5 Å³ per formula unit, formation energy -81 kJ/mol

---

### K3Gd5P6O24
Space group C2/c (No. 15), 152 atoms in the conventional cell
Cell: a = 17.377 Å, b = 6.907 Å, c = 17.980 Å, β = 114.41 °
K ×8 at 0.4241 0.5970 0.9246; neighbours 10 O at 2.65–3.52 Å
K ×4 at 0.5000 0.6732 0.7500; neighbours 10 O at 2.61–3.29 Å
Gd ×8 at 0.7199 0.6250 0.2923; neighbours 8 O at 2.27–2.57 Å
Gd ×8 at 0.6439 0.0852 0.4809; neighbours 9 O at 2.35–2.67 Å
Gd ×4 at 0.5000 0.8641 0.2500; neighbours 8 O at 2.27–2.56 Å
P ×8 at 0.2914 0.8815 0.6575; neighbours 4 O at 1.52–1.55 Å
P ×8 at 0.3643 0.5835 0.0865; neighbours 4 O at 1.51–1.57 Å
P ×8 at 0.4271 0.0954 0.8833; neighbours 4 O at 1.52–1.55 Å
O ×8 at 0.5968 0.3958 0.4261; neighbours 1 P at 1.52 Å, 1 Gd at 2.36 Å, 3 K at 2.95–3.17 Å
O ×8 at 0.4075 0.6273 0.1808; neighbours 1 P at 1.57 Å, 2 Gd at 2.27–2.45 Å, 1 K at 2.61 Å
O ×8 at 0.9001 0.2530 0.3135; neighbours 1 P at 1.55 Å, 2 Gd at 2.34–2.56 Å, 1 K at 3.05 Å
O ×8 at 0.2001 0.2138 0.7835; neighbours 1 P at 1.54 Å, 2 Gd at 2.36–2.57 Å, 1 K at 3.29 Å
O ×8 at 0.0469 0.6961 0.5348; neighbours 1 P at 1.52 Å, 1 Gd at 2.39 Å, 2 K at 2.65–2.85 Å
O ×8 at 0.3789 0.9540 0.6690; neighbours 1 P at 1.53 Å, 2 Gd at 2.37–2.57 Å, 1 K at 2.79 Å
O ×8 at 0.3780 0.2501 0.5387; neighbours 1 P at 1.51 Å, 1 Gd at 2.35 Å, 1 K at 2.71 Å
O ×8 at 0.6461 0.0386 0.1227; neighbours 1 P at 1.54 Å, 2 Gd at 2.27–2.67 Å, 1 K at 2.77 Å
O ×8 at 0.2289 0.9330 0.9264; neighbours 1 P at 1.54 Å, 2 Gd at 2.38 Å
O ×8 at 0.5045 0.9764 0.6296; neighbours 1 P at 1.54 Å, 2 Gd at 2.46–2.56 Å, 2 K at 3.04–3.22 Å
O ×8 at 0.7565 0.9592 0.3185; neighbours 1 P at 1.55 Å, 2 Gd at 2.39–2.47 Å, 1 K at 2.77 Å
O ×8 at 0.7549 0.1713 0.4322; neighbours 1 P at 1.52 Å, 2 Gd at 2.47–2.50 Å, 1 K at 3.52 Å
Volume 491.2 Å³ per formula unit, formation energy -11729 kJ/mol

---

### Tb2PtGe6
Space group Amm2 (No. 38), 18 atoms in the conventional cell
Cell: a = 4.074 Å, b = 4.015 Å, c = 21.674 Å
Tb ×2 at 0.5000 0.5000 0.7219; neighbours 10 Ge at 2.98–3.12 Å, 6 Tb at 4.01–4.07 Å
Tb ×2 at 0.5000 0.0000 0.8840; neighbours 10 Ge at 3.08–3.37 Å, 4 Pt at 3.12 Å, 6 Tb at 4.01–4.07 Å
Ge ×2 at 0.5000 0.0000 0.5062; neighbours 5 Ge at 2.47–2.86 Å, 2 Pt at 2.47 Å, 2 Tb at 3.32 Å
Ge ×2 at 0.5000 0.0000 0.6199; neighbours 5 Ge at 2.47–2.86 Å, 2 Tb at 2.99 Å
Ge ×2 at 0.0000 0.5000 0.5073; neighbours 2 Pt at 2.46 Å, 5 Ge at 2.47–2.86 Å, 2 Tb at 3.36 Å
Ge ×2 at 0.0000 0.5000 0.6212; neighbours 5 Ge at 2.47–2.86 Å, 2 Tb at 2.99 Å
Ge ×2 at 0.0000 0.5000 0.8306; neighbours 1 Pt at 2.40 Å, 2 Ge at 2.52 Å, 6 Tb at 3.08–3.12 Å
Ge ×2 at 0.0000 0.0000 0.7603; neighbours 2 Ge at 2.52 Å, 6 Tb at 2.98–3.37 Å
Pt ×2 at 0.0000 0.5000 0.9416; neighbours 5 Ge at 2.40–2.47 Å, 4 Tb at 3.12 Å
Volume 177.3 Å³ per formula unit, formation energy -517 kJ/mol

---

### LaTmS2
Space group R-3m (No. 166), 12 atoms in the conventional cell
Cell: a = 3.918 Å, c = 20.073 Å
La ×3 at 0.3333 0.6667 0.6667; neighbours 6 S at 2.93 Å
Tm ×3 at 0.0000 0.0000 0.5000; neighbours 6 S at 2.71 Å
S ×6 at 0.6667 0.3333 0.5742; neighbours 3 Tm at 2.71 Å, 3 La at 2.93 Å
Volume 88.9 Å³ per formula unit, formation energy -896 kJ/mol

---

### LiFeSiO4
Space group P31c (No. 159), 42 atoms in the conventional cell
Cell: a = 7.355 Å, c = 9.460 Å
Li ×6 at 0.2000 0.9464 0.2504; neighbours 4 O at 1.87–2.13 Å
Fe ×6 at 0.0582 0.5962 0.4725; neighbours 5 O at 1.85–2.19 Å
Si ×2 at 0.3333 0.6667 0.1728; neighbours 4 O at 1.61–1.67 Å
Si ×2 at 0.0000 0.0000 0.0014; neighbours 4 O at 1.59–1.64 Å
Si ×2 at 0.3333 0.6667 0.7782; neighbours 4 O at 1.61–1.68 Å
O ×6 at 0.1012 0.8628 0.4370; neighbours 1 Si at 1.64 Å, 1 Fe at 1.85 Å, 1 Li at 1.89 Å
O ×6 at 0.1338 0.6836 0.1205; neighbours 1 Si at 1.61 Å, 1 Fe at 1.89 Å, 1 Li at 2.13 Å
O ×6 at 0.3944 0.8986 0.8324; neighbours 1 Si at 1.61 Å, 1 Fe at 1.90 Å, 1 Li at 2.04 Å
O ×2 at 0.3333 0.6667 0.3489; neighbours 1 Si at 1.67 Å, 3 Fe at 2.16 Å
O ×2 at 0.0000 0.0000 0.1693; neighbours 1 Si at 1.59 Å, 3 Li at 1.87 Å
O ×2 at 0.3333 0.6667 0.6005; neighbours 1 Si at 1.68 Å, 3 Fe at 2.19 Å
Volume 73.9 Å³ per formula unit, formation energy -1631 kJ/mol

---

### Sn16V8H85C32O36
Space group P1 (No. 1), 177 atoms in the conventional cell
Cell: a = 12.530 Å, b = 12.860 Å, c = 12.913 Å, α = 89.66 °, β = 89.97 °, γ = 89.85 °
V: neighbours 4 O at 1.66–1.79 Å
Sn: neighbours 3 to 4 O at 2.00–2.49 Å, 2 C at 2.07–2.15 Å
H: neighbours 1 C at 1.08–1.10 Å
C: neighbours 1 to 3 H at 1.08–1.10 Å, 1 Sn at 2.07–2.15 Å, 0 to 1 C at 1.34–1.51 Å
O: neighbours 0 to 2 V at 1.66–1.79 Å, 0 to 3 Sn at 2.00–2.49 Å
Volume 2080.5 Å³ per formula unit, formation energy -10801 kJ/mol